## Crystal structures (calculated, machine-learned potential, ±1.2 kcal/mol per atom)

### Li3Yb
Space group Fm-3m (No. 225), 16 atoms in the conventional cell
Cell: a = 7.583 Å
Li ×8 at 0.2500 0.7500 0.7500; neighbours 4 Yb at 3.28 Å
Li ×4 at 0.0000 0.0000 0.5000; neighbours 6 Yb at 3.79 Å
Yb ×4 at 0.0000 0.5000 0.5000; neighbours 14 Li at 3.28–3.79 Å
Volume 109.0 Å³ per formula unit, formation energy 8 kcal/mol

### Cs6ReN4
Space group P4_2/nmc (No. 137), 22 atoms in the conventional cell, origin choice 2
Cell: a = 8.889 Å, c = 7.722 Å
Cs ×4 at 0.2500 0.2500 0.4979; neighbours 2 N at 3.05 Å
Cs ×8 at 0.4615 0.9615 0.2500; neighbours 4 N at 2.94–3.42 Å
Re ×2 at 0.7500 0.2500 0.2500; neighbours 4 N at 1.85 Å
N ×8 at 0.5767 0.2500 0.1178; neighbours 1 Re at 1.85 Å, 5 Cs at 2.94–3.42 Å
Volume 305.0 Å³ per formula unit, formation energy -1 kcal/mol
Same arrangement of atoms: Rb6ReN4

### MgZn4Ti2O8
Space group Cm (No. 8), 30 atoms in the conventional cell
Cell: a = 10.801 Å, b = 5.881 Å, c = 5.915 Å, β = 123.14 °
Mg ×2 at 0.9331 0.0000 0.4312; neighbours 5 O at 1.95–2.15 Å
Ti ×2 at 0.5064 0.0000 0.9991; neighbours 6 O at 1.93–2.22 Å, 1 Ti at 2.68 Å
Ti ×2 at 0.5052 0.0000 0.5441; neighbours 6 O at 1.93–2.21 Å, 1 Ti at 2.68 Å
Zn ×2 at 0.6832 0.5000 0.9515; neighbours 4 O at 1.88–2.09 Å
Zn ×4 at 0.7199 0.2604 0.4859; neighbours 5 O at 2.02–2.06 Å
Zn ×2 at 0.9287 0.0000 0.9706; neighbours 5 O at 1.93–2.21 Å
O ×2 at 0.7858 0.5000 0.7765; neighbours 3 Zn at 1.89–2.03 Å, 1 Ti at 1.99 Å
O ×2 at 0.7866 0.5000 0.3298; neighbours 3 Zn at 1.88–2.02 Å, 1 Ti at 1.98 Å
O ×4 at 0.5032 0.2759 0.7666; neighbours 2 Zn at 2.09–2.21 Å, 2 Ti at 2.10–2.11 Å, 1 Mg at 2.15 Å
O ×4 at 0.9945 0.7567 0.2617; neighbours 2 Zn at 2.04 Å, 1 Mg at 2.05 Å, 2 Ti at 2.21 Å
O ×2 at 0.7174 0.0000 0.7167; neighbours 3 Zn at 1.93–2.06 Å, 1 Ti at 1.93 Å
O ×2 at 0.7186 0.0000 0.2520; neighbours 1 Ti at 1.93 Å, 1 Mg at 1.95 Å, 2 Zn at 2.06 Å
Volume 157.3 Å³ per formula unit, formation energy -794 kcal/mol

### CaYbHg2
Space group Fm-3m (No. 225), 16 atoms in the conventional cell
Cell: a = 7.442 Å
Ca ×4 at 0.0000 0.0000 0.0000; neighbours 8 Hg at 3.22 Å, 6 Yb at 3.72 Å
Yb ×4 at 0.0000 0.0000 0.5000; neighbours 8 Hg at 3.22 Å, 6 Ca at 3.72 Å
Hg ×8 at 0.2500 0.2500 0.7500; neighbours 4 Yb at 3.22 Å, 4 Ca at 3.22 Å
Volume 103.0 Å³ per formula unit, formation energy -56 kcal/mol
Same arrangement of atoms: CaPrHg2, Mg2PmPr, NdLuIn2, LuScCu2